Relaxed crystal structures (computed, ±0.05 eV/atom)

LiBeH3
Space group Pnma (No. 62), 20 atoms in the conventional cell
Cell: a = 4.494 Å, b = 6.233 Å, c = 4.353 Å
Li ×4 at 0.9470 0.2500 0.4891
Be ×4 at 0.5000 0.5000 0.5000
H ×4 at 0.5207 0.2500 0.5806
H ×8 at 0.2050 0.0410 0.2947
Volume 30.5 Å³ per formula unit, formation energy -0.168 eV/atom

LiBeH3
Space group C2/c (No. 15), 40 atoms in the conventional cell
Cell: a = 8.664 Å, b = 7.997 Å, c = 4.682 Å, β = 109.68 °
Li ×4 at 0.0000 0.0999 0.7500
Li ×4 at 0.0000 0.2854 0.2500
Be ×8 at 0.7872 0.4123 0.7645
H ×8 at 0.6149 0.4058 0.6603
H ×8 at 0.8650 0.2573 0.8433
H ×8 at 0.8542 0.4906 0.5466
Volume 38.2 Å³ per formula unit, formation energy -0.285 eV/atom

Li2BeH4
Space group P1 (No. 1), 42 atoms in the conventional cell
Cell: a = 4.829 Å, b = 6.758 Å, c = 11.220 Å, α = 91.78 °, β = 94.98 °, γ = 92.61 °
Li ×1 at 0.9140 0.6709 0.1361
Li ×1 at 0.0392 0.2026 0.2225
Li ×1 at 0.1794 0.3123 0.8604
Li ×1 at 0.9054 0.9662 0.8362
Li ×1 at 0.7764 0.4873 0.3379
Li ×1 at 0.7816 0.1392 0.4795
Li ×1 at 0.5936 0.9460 0.2221
Li ×1 at 0.3825 0.5101 0.1161
Li ×1 at 0.2752 0.3861 0.6291
Li ×1 at 0.2819 0.7172 0.5245
Li ×1 at 0.3424 0.9863 0.6829
Li ×1 at 0.5800 0.5861 0.8249
Be ×1 at 0.1210 0.9806 0.0586
Be ×1 at 0.0744 0.6460 0.9330
Be ×1 at 0.7817 0.3023 0.7051
Be ×1 at 0.7851 0.5265 0.5625
Be ×1 at 0.8385 0.8874 0.6160
Be ×1 at 0.0161 0.6459 0.7297
H ×1 at 0.7522 0.1727 0.3158
H ×1 at 0.6227 0.6647 0.2229
H ×1 at 0.2517 0.7581 0.3284
H ×1 at 0.3060 0.2517 0.3955
H ×1 at 0.6031 0.2552 0.0831
H ×1 at 0.5594 0.9345 0.9143
H ×1 at 0.8776 0.9570 0.1220
H ×1 at 0.8348 0.5734 0.9869
H ×1 at 0.5254 0.3018 0.7697
H ×1 at 0.5582 0.5621 0.4729
H ×1 at 0.2998 0.5137 0.9544
H ×1 at 0.0814 0.1056 0.9596
H ×1 at 0.0029 0.4686 0.4865
H ×1 at 0.6459 0.3196 0.5856
H ×1 at 0.6935 0.3317 0.0556
H ×1 at 0.5735 0.0416 0.8982
H ×1 at 0.3016 0.6510 0.6930
H ×1 at 0.5712 0.9322 0.5558
H ×1 at 0.1709 0.8419 0.3511
H ×1 at 0.2586 0.1491 0.4104
H ×1 at 0.2095 0.7829 0.0360
H ×1 at 0.3167 0.0741 0.1472
H ×1 at 0.0366 0.9510 0.5322
H ×1 at 0.0984 0.4668 0.2158
Volume 60.7 Å³ per formula unit, formation energy -0.158 eV/atom

Mg2Be3H13P3O19
Space group P6_3 (No. 173), 80 atoms in the conventional cell
Cell: a = 9.883 Å, c = 8.066 Å
Mg ×2 at 0.3333 0.6667 0.9530
Mg ×2 at 0.3333 0.6667 0.6007
Be ×6 at 0.8054 0.8838 0.4263
P ×6 at 0.6856 0.8114 0.7494
H ×2 at 0.0000 0.0000 0.6002
H ×6 at 0.6028 0.7214 0.1103
H ×6 at 0.4639 0.6242 0.2275
H ×6 at 0.5439 0.9205 0.4311
H ×6 at 0.3937 0.9292 0.4861
O ×6 at 0.7884 0.9890 0.7650
O ×6 at 0.7107 0.7664 0.5745
O ×6 at 0.7393 0.7358 0.8820
O ×6 at 0.5128 0.7553 0.7737
O ×6 at 0.4903 0.6547 0.1120
O ×6 at 0.1404 0.5701 0.4449
O ×2 at 0.0000 0.0000 0.4802
Volume 341.1 Å³ per formula unit, formation energy -2.081 eV/atom

Mg2Be3H13P3O19
Space group P1 (No. 1), 80 atoms in the conventional cell
Cell: a = 8.205 Å, b = 9.940 Å, c = 9.947 Å, α = 60.36 °, β = 89.93 °, γ = 89.93 °
Mg: neighbours 6 O at 2.05–2.16 Å
Be: neighbours 4 O at 1.57–1.78 Å
P: neighbours 4 O at 1.52–1.55 Å
H: neighbours 0 to 1 O at 0.96–0.99 Å, 0 to 1 H at 0.73 Å
O: neighbours 0 to 1 P at 1.52–1.55 Å, 0 to 3 Be at 1.57–1.78 Å, 0 to 2 Mg at 2.05–2.16 Å, 0 to 2 H at 0.96–0.99 Å
Volume 352.6 Å³ per formula unit, formation energy -1.973 eV/atom

BeH12N2S2O10
Space group P2_1/c (No. 14), 108 atoms in the conventional cell
Cell: a = 11.313 Å, b = 11.861 Å, c = 7.404 Å, β = 95.76 °
Be ×4 at 0.2313 0.4175 0.9415
H ×4 at 0.4052 0.3193 0.9705
H ×4 at 0.2928 0.2354 0.9178
H ×4 at 0.1833 0.4071 0.6349
H ×4 at 0.0882 0.4794 0.7246
H ×4 at 0.8882 0.3300 0.8971
H ×4 at 0.8445 0.2810 0.0905
H ×4 at 0.9160 0.1948 0.9551
H ×4 at 0.9894 0.2996 0.0671
H ×4 at 0.5441 0.4425 0.7064
H ×4 at 0.6077 0.4320 0.5112
H ×4 at 0.6869 0.4037 0.7085
H ×4 at 0.5803 0.3157 0.6239
S ×4 at 0.1287 0.4433 0.2795
S ×4 at 0.6390 0.3961 0.1461
N ×4 at 0.9095 0.2750 0.0029
N ×4 at 0.6044 0.3988 0.6390
O ×4 at 0.1443 0.5654 0.2764
O ×4 at 0.0083 0.4139 0.3198
O ×4 at 0.2184 0.3918 0.4115
O ×4 at 0.1418 0.3944 0.0951
O ×4 at 0.5861 0.4686 0.2757
O ×4 at 0.7315 0.3242 0.2369
O ×4 at 0.5494 0.3271 0.0402
O ×4 at 0.6941 0.4703 0.0118
O ×4 at 0.3216 0.3132 0.9206
O ×4 at 0.1472 0.4186 0.7484
Volume 247.1 Å³ per formula unit, formation energy -1.241 eV/atom


Relaxed crystal structures (±0.05 eV per atom)

Na16Be8H15
Space group P1 (No. 1), 117 atoms in the conventional cell
Cell: a = 7.255 Å, b = 9.567 Å, c = 26.783 Å, α = 80.90 °, β = 82.74 °, γ = 77.37 °
Na: neighbours 1 to 6 H at 2.18–2.99 Å
Be: neighbours 1 to 2 H at 1.44–1.48 Å
H: neighbours 1 Be at 1.44–1.48 Å, 3 to 5 Na at 2.18–2.99 Å
Volume 594.4 Å³ per formula unit, formation energy -0.61 eV per formula unit

---

Na2BeH4
Space group P2_1/m (No. 11), 14 atoms in the conventional cell
Cell: a = 4.987 Å, b = 4.935 Å, c = 6.648 Å, β = 101.03 °
Na ×2 at 0.2225 0.7500 0.5298; neighbours 9 H at 2.30–2.70 Å
Na ×2 at 0.7491 0.2500 0.9627; neighbours 7 H at 2.24–2.70 Å
Be ×2 at 0.7803 0.7500 0.7185; neighbours 4 H at 1.43–1.44 Å
H ×2 at 0.4317 0.2500 0.1609; neighbours 1 Be at 1.44 Å, 4 Na at 2.24–2.70 Å
H ×2 at 0.3252 0.2500 0.4977; neighbours 1 Be at 1.43 Å, 4 Na at 2.30–2.70 Å
H ×4 at 0.0452 0.4800 0.2356; neighbours 1 Be at 1.43 Å, 4 Na at 2.25–2.51 Å
Volume 80.3 Å³ per formula unit, formation energy -2.12 eV per formula unit

---

NaBeH3
Space group Pm-3m (No. 221), 5 atoms in the conventional cell
Cell: a = 3.314 Å
Na ×1 at 0.0000 0.0000 0.0000; neighbours 12 H at 2.34 Å
Be ×1 at 0.5000 0.5000 0.5000; neighbours 6 H at 1.66 Å
H ×3 at 0.0000 0.5000 0.5000; neighbours 2 Be at 1.66 Å, 4 Na at 2.34 Å
Volume 36.4 Å³ per formula unit, formation energy -0.55 eV per formula unit

---

NaBeHSi3O8
Space group P-1 (No. 2), 56 atoms in the conventional cell
Cell: a = 7.241 Å, b = 7.277 Å, c = 13.919 Å, α = 77.93 °, β = 77.88 °, γ = 60.91 °
Na ×2 at 0.6315 0.3264 0.4226; neighbours 7 O at 2.37–2.99 Å
Na ×2 at 0.6920 0.3658 0.0709; neighbours 6 O at 2.35–2.63 Å
Be ×2 at 0.5130 0.1529 0.9968; neighbours 4 O at 1.57–1.67 Å
Be ×2 at 0.8450 0.4885 0.5046; neighbours 4 O at 1.57–1.67 Å
Si ×2 at 0.6385 0.8476 0.3693; neighbours 4 O at 1.59–1.63 Å
Si ×2 at 0.1497 0.3580 0.1320; neighbours 4 O at 1.59–1.63 Å
Si ×2 at 0.8844 0.0574 0.8616; neighbours 4 O at 1.58–1.63 Å
Si ×2 at 0.9422 0.1177 0.6384; neighbours 4 O at 1.58–1.64 Å
Si ×2 at 0.7691 0.8172 0.1444; neighbours 4 O at 1.60–1.62 Å
Si ×2 at 0.1794 0.2262 0.3587; neighbours 4 O at 1.59–1.63 Å
H ×2 at 0.4614 0.5767 0.2471; neighbours 1 O at 0.97 Å
H ×2 at 0.4432 0.3807 0.2438; neighbours 1 O at 0.97 Å
O ×2 at 0.5888 0.9246 0.0724; neighbours 1 Si at 1.60 Å, 2 Be at 1.65–1.67 Å
O ×2 at 0.0729 0.4109 0.4275; neighbours 1 Si at 1.59 Å, 2 Be at 1.65–1.67 Å
O ×2 at 0.5882 0.9440 0.6120; neighbours 2 Si at 1.61 Å
O ×2 at 0.0574 0.4144 0.8846; neighbours 2 Si at 1.61 Å
O ×2 at 0.8132 0.9235 0.3746; neighbours 2 Si at 1.62 Å, 1 Na at 2.73 Å
O ×2 at 0.0702 0.1883 0.1239; neighbours 2 Si at 1.63 Å, 1 Na at 2.59 Å
O ×2 at 0.8263 0.1679 0.7503; neighbours 2 Si at 1.63 Å
O ×2 at 0.3513 0.3472 0.5513; neighbours 1 Be at 1.57 Å, 1 Si at 1.59 Å, 2 Na at 2.37–2.54 Å
O ×2 at 0.6530 0.6520 0.9465; neighbours 1 Be at 1.58 Å, 1 Si at 1.59 Å, 2 Na at 2.35–2.63 Å
O ×2 at 0.7036 0.1953 0.9399; neighbours 1 Be at 1.57 Å, 1 Si at 1.58 Å, 1 Na at 2.38 Å
O ×2 at 0.8014 0.2999 0.5617; neighbours 1 Be at 1.57 Å, 1 Si at 1.58 Å, 2 Na at 2.43–2.99 Å
O ×2 at 0.8818 0.9684 0.1317; neighbours 2 Si at 1.62 Å, 1 Na at 2.56 Å
O ×2 at 0.0264 0.1162 0.3715; neighbours 2 Si at 1.62–1.64 Å, 1 Na at 2.52 Å
O ×2 at 0.3333 0.2071 0.7418; neighbours 2 Si at 1.61 Å
O ×2 at 0.7891 0.6786 0.7567; neighbours 2 Si at 1.63 Å
O ×2 at 0.5482 0.4249 0.2469; neighbours 2 H at 0.97 Å, 2 Na at 2.49–2.52 Å
Volume 155.4 Å³ per formula unit, formation energy -40.34 eV per formula unit

---

BeH2O2
Space group P2_12_12_1 (No. 19), 20 atoms in the conventional cell
Cell: a = 4.498 Å, b = 4.627 Å, c = 6.941 Å
Be ×4 at 0.4630 0.1994 0.8734; neighbours 4 O at 1.62–1.64 Å
H ×4 at 0.2279 0.5923 0.9309; neighbours 1 O at 0.97 Å
H ×4 at 0.1452 0.9222 0.7187; neighbours 1 O at 0.97 Å
O ×4 at 0.3189 0.6105 0.4485; neighbours 1 H at 0.97 Å, 2 Be at 1.63 Å
O ×4 at 0.3433 0.9056 0.7732; neighbours 1 H at 0.97 Å, 2 Be at 1.62–1.64 Å
Volume 36.1 Å³ per formula unit, formation energy -9.71 eV per formula unit

---

BeH2O2
Space group P4_12_12 (No. 92), 20 atoms in the conventional cell
Cell: a = 4.772 Å, c = 5.853 Å
Be ×4 at 0.3299 0.6701 0.7500; neighbours 4 O at 1.63 Å
H ×8 at 0.2555 0.9206 0.0671; neighbours 1 O at 0.97 Å
O ×8 at 0.1662 0.7745 0.9788; neighbours 1 H at 0.97 Å, 2 Be at 1.63 Å
Volume 33.3 Å³ per formula unit, formation energy -9.64 eV per formula unit

---

BeH4P2O4
Space group P4_12_12 (No. 92), 44 atoms in the conventional cell
Cell: a = 5.002 Å, c = 19.214 Å
Be ×4 at 0.5060 0.4940 0.7500; neighbours 4 O at 1.61 Å
P ×8 at 0.9927 0.5635 0.6759; neighbours 2 H at 1.39 Å, 2 O at 1.51 Å
H ×8 at 0.0564 0.5230 0.6061; neighbours 1 P at 1.39 Å
H ×8 at 0.9892 0.8402 0.6856; neighbours 1 P at 1.40 Å
O ×8 at 0.7170 0.4493 0.6872; neighbours 1 P at 1.51 Å, 1 Be at 1.62 Å
O ×8 at 0.2081 0.4435 0.7211; neighbours 1 P at 1.51 Å, 1 Be at 1.61 Å
Volume 120.2 Å³ per formula unit, formation energy -16.80 eV per formula unit

---

Be2H5PO7
Space group P2_1/c (No. 14), 60 atoms in the conventional cell
Cell: a = 6.451 Å, b = 11.939 Å, c = 8.364 Å, β = 106.85 °
Be ×4 at 0.8665 0.3533 0.0738; neighbours 4 O at 1.57–1.79 Å
Be ×4 at 0.6090 0.1434 0.9669; neighbours 4 O at 1.58–1.68 Å
P ×4 at 0.8504 0.1948 0.3075; neighbours 4 O at 1.51–1.57 Å
H ×4 at 0.6969 0.0327 0.7019; neighbours 1 O at 1.02 Å
H ×4 at 0.8169 0.5325 0.0797; neighbours 1 O at 0.98 Å
H ×4 at 0.5226 0.5056 0.6889; neighbours 1 O at 0.97 Å
H ×4 at 0.2269 0.1784 0.8815; neighbours 1 O at 0.97 Å
H ×4 at 0.3178 0.0905 0.0273; neighbours 1 O at 0.99 Å
O ×4 at 0.9617 0.2904 0.2440; neighbours 1 P at 1.52 Å, 1 Be at 1.57 Å
O ×4 at 0.7292 0.1209 0.1648; neighbours 1 P at 1.51 Å, 1 Be at 1.63 Å
O ×4 at 0.3798 0.9627 0.1439; neighbours 1 H at 0.97 Å, 1 Be at 1.58 Å
O ×4 at 0.0123 0.1289 0.4466; neighbours 1 P at 1.54 Å, 1 Be at 1.62 Å
O ×4 at 0.7055 0.2624 0.9166; neighbours 1 P at 1.57 Å, 2 Be at 1.65–1.79 Å
O ×4 at 0.2577 0.9634 0.4047; neighbours 2 H at 0.98–1.02 Å, 1 Be at 1.58 Å
O ×4 at 0.6473 0.6586 0.5263; neighbours 2 H at 0.97 Å, 1 Be at 1.68 Å
Volume 154.1 Å³ per formula unit, formation energy -29.47 eV per formula unit